Relaxed crystal structure (calculated, ±1.2 kcal/mol per atom)

### KH3CN
Space group P2_1/c (No. 14), 24 atoms in the conventional cell
Cell: a = 7.070 Å, b = 5.525 Å, c = 8.410 Å, β = 116.31 °
K ×4 at 0.1900 0.4181 0.9022; neighbours 2 N at 2.86–2.92 Å, 5 C at 2.97–3.29 Å
H ×4 at 0.3190 0.7544 0.7159; neighbours 1 N at 1.03 Å
H ×4 at 0.3252 0.8823 0.8931; neighbours 1 N at 1.02 Å
H ×4 at 0.5175 0.9352 0.8366; neighbours 1 N at 1.02 Å
C ×4 at 0.9409 0.4220 0.5101; neighbours 1 C at 1.26 Å, 5 K at 2.97–3.29 Å
N ×4 at 0.4190 0.8057 0.8428; neighbours 3 H at 1.02 Å, 2 K at 2.86–2.92 Å
Volume 73.6 Å³ per formula unit, formation energy −25 kcal/mol